Relaxed crystal structures (computed, from a machine-learned potential, ±0.05 eV per atom)

Na34Cu7Cd6Ga92
Space group R3m (No. 160), 417 atoms in the conventional cell
Cell: a = 16.421 Å, c = 35.289 Å
Na ×3 at 0.3333 0.6667 0.8063
Na ×3 at 0.3333 0.6667 0.5280
Na ×9 at 0.2144 0.4288 0.1775
Na ×9 at 0.4485 0.8971 0.1552
Na ×9 at 0.1332 0.2664 0.2577
Na ×9 at 0.5328 0.0656 0.0749
Na ×9 at 0.1129 0.8871 0.1037
Na ×9 at 0.5543 0.4457 0.2305
Na ×18 at 0.7516 0.0434 0.0467
Na ×18 at 0.9142 0.2917 0.2874
Na ×3 at 0.3333 0.6667 0.9058
Na ×3 at 0.3333 0.6667 0.4252
Cd ×18 at 0.3386 0.8450 0.8468
Ga ×9 at 0.3871 0.6129 0.6084
Ga ×9 at 0.2782 0.7218 0.7254
Ga ×9 at 0.1741 0.3481 0.0288
Ga ×9 at 0.4919 0.9839 0.3062
Ga ×9 at 0.2010 0.7990 0.8987
Ga ×9 at 0.4592 0.5408 0.4351
Ga ×9 at 0.4199 0.8398 0.0650
Ga ×9 at 0.2461 0.4922 0.2666
Ga ×9 at 0.3930 0.7859 0.9887
Ga ×9 at 0.2733 0.5465 0.3424
Ga ×9 at 0.2329 0.7671 0.9665
Ga ×9 at 0.4310 0.5690 0.3667
Ga ×9 at 0.0867 0.9133 0.0139
Ga ×9 at 0.5798 0.4202 0.3197
Ga ×3 at 0.3333 0.6667 0.0462
Ga ×3 at 0.3333 0.6667 0.2855
Ga ×18 at 0.1240 0.4183 0.0899
Ga ×18 at 0.5410 0.9165 0.2436
Ga ×18 at 0.0832 0.4405 0.0143
Ga ×18 at 0.5854 0.8931 0.3187
Ga ×18 at 0.9772 0.3036 0.1300
Ga ×18 at 0.6847 0.0346 0.2034
Ga ×9 at 0.4415 0.5585 0.5501
Ga ×9 at 0.2202 0.7798 0.7831
Ga ×18 at 0.3290 0.4930 0.4878
Cu ×9 at 0.2810 0.5621 0.1084
Cu ×9 at 0.3857 0.7713 0.2242
Cu ×3 at 0.3333 0.6667 0.1663
Volume 2746.8 Å³ per formula unit, formation energy -21.16 eV per formula unit

FeV5O12
Space group P1 (No. 1), 18 atoms in the conventional cell
Cell: a = 5.727 Å, b = 6.628 Å, c = 6.741 Å, α = 84.00 °, β = 75.18 °, γ = 74.77 °
V ×1 at 0.7555 0.9173 0.0830; neighbours 6 O at 1.91–2.08 Å
V ×1 at 0.2424 0.2074 0.3854; neighbours 4 O at 1.64–1.78 Å
V ×1 at 0.7349 0.3919 0.2067; neighbours 4 O at 1.66–1.76 Å
V ×1 at 0.2526 0.6096 0.7951; neighbours 4 O at 1.68–1.75 Å
V ×1 at 0.7559 0.8000 0.6053; neighbours 4 O at 1.71–1.83 Å
Fe ×1 at 0.2644 0.0824 0.9116; neighbours 6 O at 1.98–2.31 Å
O ×1 at 0.3743 0.0318 0.1977; neighbours 2 V at 1.70–2.08 Å, 1 Fe at 2.15 Å
O ×1 at 0.2418 0.0893 0.6119; neighbours 1 V at 1.64 Å, 1 Fe at 2.05 Å
O ×1 at 0.8380 0.1990 0.0356; neighbours 2 V at 1.70–2.02 Å, 1 Fe at 2.31 Å
O ×1 at 0.4345 0.3858 0.3480; neighbours 2 V at 1.75–1.78 Å
O ×1 at 0.2656 0.3783 0.9261; neighbours 1 V at 1.68 Å, 1 Fe at 1.98 Å
O ×1 at 0.9334 0.3416 0.3760; neighbours 2 V at 1.76–1.77 Å
O ×1 at 0.0590 0.6341 0.6317; neighbours 2 V at 1.72–1.83 Å
O ×1 at 0.7247 0.6281 0.0930; neighbours 2 V at 1.66–1.96 Å
O ×1 at 0.5455 0.6245 0.6566; neighbours 2 V at 1.72–1.83 Å
O ×1 at 0.1294 0.8186 0.9590; neighbours 2 V at 1.75–2.04 Å, 1 Fe at 2.06 Å
O ×1 at 0.7937 0.9007 0.3585; neighbours 2 V at 1.71–1.91 Å
O ×1 at 0.6544 0.9594 0.8188; neighbours 2 V at 1.76–1.98 Å, 1 Fe at 2.12 Å
Volume 238.5 Å³ per formula unit, formation energy -40.83 eV per formula unit

PNF6
Space group P1 (No. 1), 32 atoms in the conventional cell
Cell: a = 7.707 Å, b = 7.815 Å, c = 8.551 Å, α = 81.68 °, β = 89.39 °, γ = 85.90 °
P ×1 at 0.4882 0.4924 0.5626; neighbours 5 F at 1.53–1.58 Å
P ×1 at 0.9858 0.9899 0.5431; neighbours 5 F at 1.53–1.58 Å
P ×1 at 0.0766 0.5439 0.1449; neighbours 5 F at 1.53–1.57 Å
P ×1 at 0.4647 0.9789 0.8302; neighbours 5 F at 1.53–1.58 Å
N ×1 at 0.9612 0.0093 0.0548; neighbours 1 F at 1.32 Å
N ×1 at 0.5938 0.4226 0.0862; neighbours 1 F at 1.32 Å
N ×1 at 0.4919 0.9484 0.2515; neighbours 1 F at 1.32 Å
N ×1 at 0.0024 0.4853 0.6951; neighbours 1 F at 1.32 Å
F ×1 at 0.8533 0.0138 0.6811; neighbours 1 P at 1.58 Å
F ×1 at 0.1186 0.9665 0.4057; neighbours 1 P at 1.57 Å
F ×1 at 0.3776 0.3926 0.4633; neighbours 1 P at 1.54 Å
F ×1 at 0.5984 0.8235 0.8929; neighbours 1 P at 1.57 Å
F ×1 at 0.5758 0.1050 0.8977; neighbours 1 P at 1.53 Å
F ×1 at 0.6326 0.6009 0.4871; neighbours 1 P at 1.53 Å
F ×1 at 0.3301 0.1352 0.7653; neighbours 1 P at 1.58 Å
F ×1 at 0.3220 0.8948 0.9333; neighbours 1 P at 1.53 Å
F ×1 at 0.2045 0.5476 0.9998; neighbours 1 P at 1.57 Å
F ×1 at 0.3533 0.6537 0.5288; neighbours 1 P at 1.57 Å
F ×1 at 0.9476 0.5386 0.2892; neighbours 1 P at 1.57 Å
F ×1 at 0.6219 0.3288 0.5938; neighbours 1 P at 1.58 Å
F ×1 at 0.1225 0.3489 0.1884; neighbours 1 P at 1.53 Å
F ×1 at 0.9258 0.6107 0.0322; neighbours 1 P at 1.53 Å
F ×1 at 0.8488 0.9039 0.4589; neighbours 1 P at 1.53 Å
F ×1 at 0.9974 0.1865 0.5095; neighbours 1 P at 1.53 Å
F ×1 at 0.9591 0.3580 0.8038; neighbours 1 N at 1.32 Å
F ×1 at 0.1826 0.6725 0.2145; neighbours 1 P at 1.53 Å
F ×1 at 0.1094 0.8780 0.6614; neighbours 1 P at 1.53 Å
F ×1 at 0.8565 0.1124 0.1284; neighbours 1 N at 1.32 Å
F ×1 at 0.4965 0.0826 0.3281; neighbours 1 N at 1.32 Å
F ×1 at 0.4916 0.9383 0.6615; neighbours 1 P at 1.53 Å
F ×1 at 0.5522 0.5513 0.1669; neighbours 1 N at 1.32 Å
F ×1 at 0.4572 0.4849 0.7402; neighbours 1 P at 1.53 Å
Volume 127.1 Å³ per formula unit, formation energy -14.37 eV per formula unit

LiCrP2O7
Space group P2_1 (No. 4), 22 atoms in the conventional cell
Cell: a = 4.766 Å, b = 7.965 Å, c = 6.906 Å, β = 109.02 °
Li ×2 at 0.3203 0.8831 0.3232; neighbours 4 O at 1.94–2.04 Å
Cr ×2 at 0.7167 0.7487 0.7288; neighbours 6 O at 1.94–2.00 Å
P ×2 at 0.9022 0.0687 0.5215; neighbours 4 O at 1.51–1.59 Å
P ×2 at 0.2933 0.9657 0.9153; neighbours 4 O at 1.50–1.61 Å
O ×2 at 0.0983 0.1001 0.7536; neighbours 2 P at 1.59–1.61 Å
O ×2 at 0.1051 0.0673 0.3928; neighbours 1 P at 1.51 Å, 1 Li at 1.94 Å, 1 Cr at 1.99 Å
O ×2 at 0.8930 0.3113 0.0857; neighbours 1 P at 1.52 Å, 1 Cr at 1.95 Å
O ×2 at 0.6304 0.5559 0.8811; neighbours 1 P at 1.51 Å, 1 Cr at 1.98 Å, 1 Li at 2.04 Å
O ×2 at 0.4356 0.4276 0.1425; neighbours 1 P at 1.50 Å, 1 Cr at 1.94 Å
O ×2 at 0.2507 0.4002 0.4891; neighbours 1 P at 1.52 Å, 1 Cr at 1.97 Å, 1 Li at 2.04 Å
O ×2 at 0.3150 0.7135 0.5229; neighbours 1 P at 1.51 Å, 1 Li at 1.94 Å, 1 Cr at 2.00 Å
Volume 123.9 Å³ per formula unit, formation energy -28.16 eV per formula unit

SrCa2I6
Space group P2_12_12_1 (No. 19), 36 atoms in the conventional cell
Cell: a = 7.209 Å, b = 14.321 Å, c = 14.554 Å
Sr ×4 at 0.2312 0.6129 0.7626; neighbours 6 I at 3.17–3.29 Å
Ca ×4 at 0.2835 0.6943 0.3801; neighbours 6 I at 3.08–3.30 Å
Ca ×4 at 0.2055 0.1103 0.4305; neighbours 6 I at 3.11–3.23 Å
I ×4 at 0.1101 0.2755 0.0847; neighbours 2 Ca at 3.11 Å, 1 Sr at 3.25 Å
I ×4 at 0.0153 0.5676 0.2526; neighbours 2 Ca at 3.16–3.24 Å, 1 Sr at 3.17 Å
I ×4 at 0.1023 0.0828 0.8851; neighbours 2 Ca at 3.16–3.30 Å, 1 Sr at 3.25 Å
I ×4 at 0.0097 0.4992 0.9196; neighbours 2 Ca at 3.11–3.20 Å, 1 Sr at 3.23 Å
I ×4 at 0.9886 0.3026 0.4206; neighbours 2 Ca at 3.17–3.23 Å, 1 Sr at 3.29 Å
I ×4 at 0.0006 0.2997 0.6974; neighbours 2 Ca at 3.08–3.11 Å, 1 Sr at 3.21 Å
Volume 375.6 Å³ per formula unit, formation energy -16.25 eV per formula unit

In4GeSe4
Space group Pa-3 (No. 205), 72 atoms in the conventional cell
Cell: a = 12.482 Å
In ×24 at 0.0402 0.0608 0.2784; neighbours 4 Se at 2.58–3.64 Å, 1 Ge at 2.62 Å
In ×8 at 0.2211 0.7211 0.7789; neighbours 1 Ge at 2.62 Å, 3 Se at 2.66 Å
Ge ×8 at 0.1000 0.9000 0.4000; neighbours 4 In at 2.62 Å
Se ×8 at 0.4251 0.5749 0.0749; neighbours 3 In at 2.58 Å
Se ×24 at 0.0730 0.2612 0.3311; neighbours 4 In at 2.62–3.64 Å
Volume 243.1 Å³ per formula unit, formation energy -4.98 eV per formula unit

ScO3
Space group P-1 (No. 2), 8 atoms in the conventional cell
Cell: a = 3.702 Å, b = 4.318 Å, c = 6.201 Å, α = 70.97 °, β = 78.37 °, γ = 72.60 °
Sc ×2 at 0.2866 0.1031 0.2906; neighbours 7 O at 2.01–2.44 Å
O ×2 at 0.2840 0.7941 0.6130; neighbours 3 Sc at 2.01–2.03 Å
O ×2 at 0.8711 0.2806 0.8539; neighbours 1 O at 1.32 Å, 2 Sc at 2.38–2.44 Å
O ×2 at 0.2191 0.1895 0.9120; neighbours 1 O at 1.32 Å, 2 Sc at 2.29–2.31 Å
Volume 44.4 Å³ per formula unit, formation energy -8.61 eV per formula unit

Li2Ga2GeS6
Space group Fdd2 (No. 43), 88 atoms in the conventional cell
Cell: a = 12.164 Å, b = 22.613 Å, c = 6.786 Å
Li ×16 at 0.3317 0.4534 0.1066; neighbours 4 S at 2.49–2.68 Å
Ga ×16 at 0.3616 0.3658 0.5492; neighbours 4 S at 2.22–2.31 Å
Ge ×8 at 0.2500 0.2500 0.8433; neighbours 4 S at 2.20–2.23 Å
S ×16 at 0.1943 0.3238 0.0297; neighbours 1 Ge at 2.20 Å, 1 Ga at 2.31 Å, 1 Li at 2.68 Å
S ×16 at 0.3986 0.2723 0.6647; neighbours 1 Ge at 2.23 Å, 1 Ga at 2.30 Å, 2 Li at 2.62–2.64 Å
S ×16 at 0.4337 0.3678 0.2464; neighbours 2 Ga at 2.22 Å, 1 Li at 2.49 Å
Volume 233.3 Å³ per formula unit, formation energy -10.84 eV per formula unit